# Relaxed crystal structures (calculated, ±1.5 kcal/mol per atom)

U2Ni2Si7
Space group Amm2 (No. 38), 22 atoms in the conventional cell
Cell: a = 4.017 Å, b = 4.091 Å, c = 20.948 Å
U ×2 at 0.0000 0.0000 0.8323; neighbours 14 Si at 3.05–3.12 Å, 1 Ni at 3.44 Å, 6 U at 3.95–4.09 Å
U ×2 at 0.0000 0.5000 0.6712; neighbours 10 Si at 2.94–3.07 Å, 5 Ni at 3.12–3.66 Å, 6 U at 3.95–4.09 Å
Si ×2 at 0.5000 0.0000 0.9432; neighbours 2 Ni at 2.30 Å, 3 Si at 2.41–2.49 Å, 2 U at 3.07 Å
Si ×2 at 0.5000 0.5000 0.5622; neighbours 4 Ni at 2.30–2.43 Å, 1 Si at 2.49 Å, 2 U at 3.04 Å
Si ×2 at 0.0000 0.0000 0.5622; neighbours 4 Ni at 2.27–2.47 Å, 1 Si at 2.47 Å, 2 U at 3.07 Å
Si ×2 at 0.0000 0.5000 0.9443; neighbours 2 Ni at 2.32 Å, 3 Si at 2.40–2.47 Å, 2 U at 3.11 Å
Si ×2 at 0.5000 0.5000 0.7734; neighbours 3 Si at 2.27–2.33 Å, 6 U at 2.94–3.12 Å
Si ×2 at 0.5000 0.0000 0.7197; neighbours 1 Ni at 2.24 Å, 2 Si at 2.33 Å, 6 U at 3.04–3.10 Å
Si ×2 at 0.5000 0.5000 0.8820; neighbours 5 Si at 2.27–2.41 Å, 4 U at 3.05 Å
Ni ×2 at 0.0000 0.0000 0.9965; neighbours 8 Si at 2.30–2.47 Å, 2 U at 3.44–3.66 Å
Ni ×2 at 0.5000 0.0000 0.6127; neighbours 5 Si at 2.24–2.30 Å, 4 U at 3.12 Å
Volume 172.1 Å³ per formula unit, formation energy -90 kcal/mol

---

Y2CrN3
Space group C2/c (No. 15), 48 atoms in the conventional cell
Cell: a = 5.108 Å, b = 10.536 Å, c = 11.335 Å, β = 94.71 °
Y ×8 at 0.7276 0.2951 0.3535; neighbours 7 N at 2.34–2.75 Å
Y ×8 at 0.7643 0.1073 0.0716; neighbours 7 N at 2.33–2.66 Å
Cr ×8 at 0.7938 0.4949 0.1730; neighbours 4 N at 1.80–1.92 Å
N ×4 at 0.5000 0.1267 0.2500; neighbours 2 Cr at 1.91 Å, 4 Y at 2.38–2.53 Å
N ×8 at 0.8032 0.3192 0.1296; neighbours 1 Cr at 1.92 Å, 5 Y at 2.33–2.75 Å
N ×8 at 0.7438 0.4034 0.5345; neighbours 1 Cr at 1.90 Å, 5 Y at 2.34–2.66 Å
N ×4 at 0.5000 0.4919 0.2500; neighbours 2 Cr at 1.80 Å, 4 Y at 2.57–2.61 Å
Volume 76.0 Å³ per formula unit, formation energy -181 kcal/mol

---

Eu3Ir4Sn13
Space group Pm-3n (No. 223), 40 atoms in the conventional cell
Cell: a = 9.718 Å
Eu ×6 at 0.7500 0.5000 0.0000; neighbours 12 Sn at 3.42 Å, 4 Ir at 3.44 Å, 2 Eu at 4.86 Å
Sn ×2 at 0.5000 0.5000 0.5000; neighbours 12 Sn at 3.29 Å
Sn ×24 at 0.5000 0.6521 0.8023; neighbours 2 Ir at 2.66 Å, 4 Sn at 2.96–3.32 Å, 3 Eu at 3.42 Å
Ir ×8 at 0.7500 0.7500 0.7500; neighbours 6 Sn at 2.66 Å, 3 Eu at 3.44 Å
Volume 458.8 Å³ per formula unit, formation energy -254 kcal/mol

---

MnFe
Space group P4/mmm (No. 123), 2 atoms in the conventional cell
Cell: a = 2.501 Å, c = 3.624 Å
Mn ×1 at 0.5000 0.5000 0.5000; neighbours 10 Mn at 2.50–3.62 Å, 8 Fe at 2.53 Å
Fe ×1 at 0.0000 0.0000 0.0000; neighbours 8 Fe at 2.50–3.54 Å, 8 Mn at 2.53 Å
Volume 22.7 Å³ per formula unit, formation energy 4 kcal/mol

---

AgSe
Space group F-43m (No. 216), 8 atoms in the conventional cell
Cell: a = 5.850 Å
Ag ×4 at 0.0000 0.0000 0.0000; neighbours 4 Se at 2.53 Å
Se ×4 at 0.7500 0.7500 0.2500; neighbours 4 Ag at 2.53 Å
Volume 50.0 Å³ per formula unit, formation energy 10 kcal/mol

---

TbHg3
Space group P6_3/mmc (No. 194), 8 atoms in the conventional cell
Cell: a = 6.514 Å, c = 4.882 Å
Tb ×2 at 0.3333 0.6667 0.7500; neighbours 12 Hg at 3.10–3.26 Å, 6 Tb at 4.48 Å
Hg ×6 at 0.1639 0.3278 0.2500; neighbours 6 Hg at 3.06–3.20 Å, 4 Tb at 3.10–3.26 Å
Volume 89.7 Å³ per formula unit, formation energy -48 kcal/mol

---

TbH9P2O11
Space group P2_1/c (No. 14), 92 atoms in the conventional cell
Cell: a = 6.529 Å, b = 11.418 Å, c = 13.076 Å, β = 117.70 °
Tb ×4 at 0.4205 0.9134 0.1650; neighbours 8 O at 2.27–2.57 Å
P ×4 at 0.8975 0.0459 0.1434; neighbours 4 O at 1.50–1.62 Å
P ×4 at 0.3205 0.1294 0.3406; neighbours 4 O at 1.49–1.61 Å
H ×4 at 0.1898 0.1126 0.9997; neighbours 1 O at 0.98 Å
H ×4 at 0.2270 0.7880 0.4411; neighbours 1 O at 0.97 Å
H ×4 at 0.4541 0.1336 0.0439; neighbours 1 O at 0.98 Å
H ×4 at 0.9967 0.8525 0.3678; neighbours 1 O at 0.97 Å
H ×4 at 0.2947 0.6593 0.1876; neighbours 1 O at 0.97 Å
H ×4 at 0.6896 0.8799 0.4194; neighbours 1 O at 0.97 Å
H ×4 at 0.6759 0.7542 0.3738; neighbours 1 O at 0.98 Å
H ×4 at 0.2413 0.9857 0.4267; neighbours 1 O at 1.01 Å
H ×4 at 0.1245 0.7385 0.2097; neighbours 1 O at 0.96 Å
O ×4 at 0.0447 0.9560 0.1231; neighbours 1 P at 1.51 Å, 1 Tb at 2.30 Å
O ×4 at 0.7632 0.9968 0.2008; neighbours 1 P at 1.50 Å, 1 Tb at 2.27 Å
O ×4 at 0.7435 0.1152 0.0355; neighbours 1 P at 1.52 Å, 1 Tb at 2.35 Å
O ×4 at 0.2747 0.0726 0.4369; neighbours 1 H at 1.01 Å, 1 P at 1.56 Å
O ×4 at 0.4651 0.0510 0.3081; neighbours 1 P at 1.50 Å, 1 Tb at 2.35 Å
O ×4 at 0.4045 0.2511 0.3763; neighbours 1 P at 1.49 Å, 1 Tb at 2.37 Å
O ×4 at 0.0704 0.1432 0.2305; neighbours 2 P at 1.61 Å
O ×4 at 0.3389 0.1171 0.0698; neighbours 2 H at 0.98 Å, 1 Tb at 2.57 Å
O ×4 at 0.6857 0.8362 0.3546; neighbours 2 H at 0.97 Å, 1 Tb at 2.44 Å
O ×4 at 0.2302 0.7376 0.1772; neighbours 2 H at 0.96 Å, 1 Tb at 2.40 Å
O ×4 at 0.1624 0.8578 0.3950; neighbours 2 H at 0.97 Å
Volume 215.8 Å³ per formula unit, formation energy -1013 kcal/mol

---

KNaBeZr2P4O16
Space group P1 (No. 1), 25 atoms in the conventional cell
Cell: a = 6.920 Å, b = 7.208 Å, c = 8.463 Å, α = 94.95 °, β = 113.57 °, γ = 114.51 °
K ×1 at 0.3708 0.0258 0.6518; neighbours 10 O at 2.57–3.50 Å
Na ×1 at 0.2634 0.1779 0.0307; neighbours 7 O at 2.28–2.88 Å
Zr ×1 at 0.8002 0.2110 0.1608; neighbours 7 O at 2.03–2.20 Å
Zr ×1 at 0.7003 0.6227 0.9697; neighbours 7 O at 1.99–2.34 Å
Be ×1 at 0.8353 0.5255 0.6987; neighbours 4 O at 1.59–1.70 Å
P ×1 at 0.7331 0.5702 0.3701; neighbours 4 O at 1.50–1.61 Å
P ×1 at 0.9211 0.1636 0.6027; neighbours 2 O at 1.51 Å
P ×1 at 0.3435 0.6773 0.2990; neighbours 3 O at 1.47–1.57 Å, 1 P at 2.19 Å
P ×1 at 0.2911 0.7106 0.0325; neighbours 3 O at 1.52–1.54 Å, 1 P at 2.19 Å
O ×1 at 0.9046 0.6662 0.5720; neighbours 1 P at 1.52 Å, 1 Be at 1.61 Å, 1 K at 2.93 Å
O ×1 at 0.6586 0.3396 0.2997; neighbours 1 P at 1.50 Å, 1 Zr at 2.16 Å, 1 Na at 2.44 Å
O ×1 at 0.8889 0.1226 0.9733; neighbours 1 O at 1.51 Å, 1 Zr at 2.06 Å, 1 Na at 2.28 Å, 1 K at 3.25 Å
O ×1 at 0.8109 0.7114 0.2614; neighbours 1 P at 1.51 Å, 1 Zr at 2.21 Å, 1 K at 3.50 Å
O ×1 at 0.4744 0.5402 0.3363; neighbours 2 P at 1.57–1.61 Å, 1 Na at 2.88 Å
O ×1 at 0.6231 0.3264 0.9793; neighbours 2 Zr at 1.99–2.03 Å, 1 Na at 2.50 Å, 1 K at 2.72 Å
O ×1 at 0.8340 0.3054 0.6588; neighbours 1 P at 1.51 Å, 1 Be at 1.59 Å, 1 K at 2.97 Å
O ×1 at 0.6145 0.7032 0.7391; neighbours 1 O at 1.50 Å, 1 Zr at 2.01 Å, 1 K at 3.37 Å
O ×1 at 0.0232 0.6527 0.9246; neighbours 1 P at 1.54 Å, 1 Be at 1.70 Å, 1 Zr at 2.34 Å
O ×1 at 0.3562 0.5645 0.9501; neighbours 1 P at 1.52 Å, 1 Zr at 2.17 Å, 1 Na at 2.80 Å
O ×1 at 0.9012 0.9823 0.0953; neighbours 1 O at 1.51 Å, 2 Zr at 2.15–2.27 Å, 1 Na at 2.62 Å
O ×1 at 0.9434 0.1745 0.4325; neighbours 1 P at 1.51 Å, 1 Zr at 2.20 Å, 1 K at 3.45 Å
O ×1 at 0.0979 0.5261 0.2756; neighbours 1 P at 1.51 Å, 1 Zr at 2.12 Å
O ×1 at 0.4450 0.9435 0.0529; neighbours 1 P at 1.52 Å, 1 Zr at 2.14 Å, 1 Na at 2.47 Å, 1 K at 3.37 Å
O ×1 at 0.5819 0.4835 0.6939; neighbours 1 O at 1.50 Å, 1 Be at 1.63 Å, 1 Zr at 2.12 Å, 1 K at 2.92 Å
O ×1 at 0.4827 0.8942 0.4274; neighbours 1 P at 1.47 Å, 1 K at 2.57 Å
Volume 335.5 Å³ per formula unit, formation energy -1398 kcal/mol